# Crystal structure (computed, ±3 kJ/mol per atom)

BeAlBO3F2
Space group P3 (No. 143), 8 atoms in the conventional cell
Cell: a = 4.561 Å, c = 49.809 Å
Be ×1 at 0.0000 0.0000 0.8271; neighbours 1 F at 1.40 Å, 3 O at 1.71 Å
Al ×1 at 0.6667 0.3333 0.7994; neighbours 1 F at 1.63 Å, 3 O at 1.78 Å
B ×1 at 0.3333 0.6667 0.8138; neighbours 3 O at 1.37 Å
O ×3 at 0.6407 0.9596 0.8128; neighbours 1 B at 1.37 Å, 1 Be at 1.71 Å, 1 Al at 1.78 Å
F ×1 at 0.6667 0.3333 0.7667; neighbours 1 Al at 1.63 Å
F ×1 at 0.0000 0.0000 0.8552; neighbours 1 Be at 1.40 Å
Volume 897.5 Å³ per formula unit, formation energy -2388 kJ/mol

* * *

# Crystal structures (±0.03 eV per atom)

### PdS2O7
Space group P2_1/c (No. 14), 40 atoms in the conventional cell
Cell: a = 5.013 Å, b = 12.749 Å, c = 9.326 Å, β = 121.02 °
Pd ×4 at 0.3677 0.3484 0.1678; neighbours 6 O at 2.17–2.23 Å
S ×4 at 0.7742 0.3135 0.5828; neighbours 4 O at 1.44–1.63 Å
S ×4 at 0.8674 0.5227 0.1951; neighbours 4 O at 1.44–1.61 Å
O ×4 at 0.7470 0.2539 0.7064; neighbours 1 S at 1.44 Å, 1 Pd at 2.18 Å
O ×4 at 0.0478 0.2896 0.5752; neighbours 1 S at 1.44 Å, 1 Pd at 2.23 Å
O ×4 at 0.6865 0.4841 0.2647; neighbours 1 S at 1.45 Å, 1 Pd at 2.21 Å
O ×4 at 0.7241 0.6112 0.0846; neighbours 1 S at 1.44 Å, 1 Pd at 2.21 Å
O ×4 at 0.9734 0.4423 0.1281; neighbours 1 S at 1.44 Å, 1 Pd at 2.17 Å
O ×4 at 0.1835 0.5654 0.3541; neighbours 2 S at 1.61–1.63 Å
O ×4 at 0.4866 0.3207 0.4247; neighbours 1 S at 1.44 Å, 1 Pd at 2.18 Å
Volume 127.7 Å³ per formula unit, formation energy -11.78 eV per formula unit

### MgFe4O8
Space group Imm2 (No. 44), 26 atoms in the conventional cell
Cell: a = 5.756 Å, b = 6.251 Å, c = 8.105 Å
Mg ×2 at 0.5000 0.5000 0.0768; neighbours 4 O at 1.90–1.98 Å
Fe ×2 at 0.5000 0.5000 0.4050; neighbours 6 O at 1.83–1.96 Å
Fe ×2 at 0.0000 0.5000 0.3877; neighbours 6 O at 1.94–2.05 Å
Fe ×4 at 0.2464 0.5000 0.7926; neighbours 5 O at 1.87–2.00 Å
O ×4 at 0.2725 0.5000 0.2470; neighbours 2 Fe at 1.83–1.94 Å, 1 Mg at 1.90 Å
O ×4 at 0.5000 0.6872 0.8801; neighbours 3 Fe at 1.96–2.00 Å, 1 Mg at 1.98 Å
O ×4 at 0.0000 0.6893 0.8696; neighbours 3 Fe at 1.95 Å
O ×4 at 0.7402 0.5000 0.5615; neighbours 3 Fe at 1.87–2.05 Å
Volume 145.8 Å³ per formula unit, formation energy -20.09 eV per formula unit

### Li9Co5Mn2O16
Space group Cm (No. 8), 64 atoms in the conventional cell
Cell: a = 37.464 Å, b = 2.810 Å, c = 4.946 Å, β = 92.22 °
Li ×2 at 0.9313 0.5000 0.7722; neighbours 6 O at 2.05–2.20 Å
Li ×2 at 0.8141 0.5000 0.4544; neighbours 6 O at 2.07–2.21 Å
Li ×2 at 0.6889 0.5000 0.0749; neighbours 6 O at 2.07–2.13 Å
Li ×2 at 0.5653 0.5000 0.7003; neighbours 6 O at 2.07–2.11 Å
Li ×2 at 0.9331 0.0000 0.2813; neighbours 6 O at 1.94–2.18 Å
Li ×2 at 0.8127 0.0000 0.9467; neighbours 6 O at 1.95–2.14 Å
Li ×2 at 0.6889 0.0000 0.5747; neighbours 6 O at 2.06–2.13 Å
Li ×2 at 0.5653 0.0000 0.2008; neighbours 6 O at 2.07–2.11 Å
Li ×2 at 0.8733 0.0000 0.6117; neighbours 6 O at 1.98–2.04 Å
Mn ×2 at 0.5001 0.5000 0.9877; neighbours 6 O at 1.91–2.14 Å, 2 Mn at 2.81 Å
Mn ×2 at 0.9998 0.5000 0.4884; neighbours 6 O at 1.91–2.15 Å, 2 Mn at 2.81 Å
Co ×2 at 0.7499 0.0000 0.2596; neighbours 6 O at 1.91–1.93 Å
Co ×2 at 0.6267 0.0000 0.8882; neighbours 6 O at 1.92 Å
Co ×2 at 0.8733 0.5000 0.1127; neighbours 6 O at 1.79–1.92 Å
Co ×2 at 0.7500 0.5000 0.7595; neighbours 6 O at 1.92 Å
Co ×2 at 0.6267 0.5000 0.3882; neighbours 6 O at 1.92 Å
O ×2 at 0.9707 0.5000 0.1136; neighbours 3 Mn at 1.91–2.11 Å, 3 Li at 2.18–2.20 Å
O ×2 at 0.8449 0.5000 0.8123; neighbours 1 Co at 1.79 Å, 5 Li at 1.98–2.07 Å
O ×2 at 0.7228 0.5000 0.4199; neighbours 3 Co at 1.92 Å, 3 Li at 2.06–2.09 Å
O ×2 at 0.5997 0.5000 0.0482; neighbours 3 Co at 1.92 Å, 3 Li at 2.07–2.11 Å
O ×2 at 0.9700 0.0000 0.6149; neighbours 3 Mn at 1.91–2.12 Å, 3 Li at 2.11–2.19 Å
O ×2 at 0.8456 0.0000 0.2615; neighbours 2 Co at 1.91 Å, 4 Li at 1.95–2.09 Å
O ×2 at 0.7229 0.0000 0.9189; neighbours 3 Co at 1.92 Å, 3 Li at 2.07–2.08 Å
O ×2 at 0.5997 0.0000 0.5479; neighbours 3 Co at 1.92 Å, 3 Li at 2.07–2.11 Å
O ×2 at 0.9020 0.5000 0.4143; neighbours 1 Co at 1.81 Å, 5 Li at 1.96–2.05 Å
O ×2 at 0.7763 0.5000 0.1002; neighbours 3 Co at 1.91 Å, 3 Li at 2.12–2.21 Å
O ×2 at 0.6535 0.5000 0.7283; neighbours 3 Co at 1.92 Å, 3 Li at 2.10–2.13 Å
O ×2 at 0.5303 0.5000 0.3650; neighbours 3 Mn at 1.93–2.14 Å, 3 Li at 2.07–2.11 Å
O ×2 at 0.9012 0.0000 0.9637; neighbours 2 Co at 1.92 Å, 4 Li at 1.94–2.06 Å
O ×2 at 0.7768 0.0000 0.5987; neighbours 3 Co at 1.92 Å, 3 Li at 2.13–2.14 Å
O ×2 at 0.6535 0.0000 0.2281; neighbours 3 Co at 1.92 Å, 3 Li at 2.09–2.13 Å
O ×2 at 0.5306 0.0000 0.8634; neighbours 3 Mn at 1.93–2.15 Å, 3 Li at 2.08–2.10 Å
Volume 260.2 Å³ per formula unit, formation energy -58.52 eV per formula unit

### AuXeSb2AsF14
Space group Pna2_1 (No. 33), 76 atoms in the conventional cell
Cell: a = 15.698 Å, b = 8.090 Å, c = 10.826 Å
Sb ×4 at 0.8941 0.2502 0.2923; neighbours 6 F at 1.85–2.03 Å
Sb ×4 at 0.8523 0.8581 0.0850; neighbours 6 F at 1.85–2.04 Å
As ×4 at 0.8510 0.8601 0.5948; neighbours 3 F at 1.67 Å, 1 Au at 2.31 Å
Au ×4 at 0.8675 0.1063 0.7010; neighbours 1 As at 2.31 Å, 1 Xe at 2.61 Å
Xe ×4 at 0.9127 0.3575 0.8368; neighbours 1 Au at 2.61 Å
F ×4 at 0.8418 0.1108 0.4071; neighbours 1 Sb at 1.87 Å
F ×4 at 0.9919 0.1196 0.2970; neighbours 1 Sb at 1.86 Å
F ×4 at 0.9313 0.3976 0.4115; neighbours 1 Sb at 1.85 Å
F ×4 at 0.8517 0.0865 0.1647; neighbours 2 Sb at 2.03 Å
F ×4 at 0.8409 0.9777 0.9393; neighbours 1 Sb at 1.86 Å
F ×4 at 0.8501 0.6531 0.0087; neighbours 1 Sb at 1.85 Å
F ×4 at 0.9405 0.3656 0.1601; neighbours 1 Sb at 1.86 Å
F ×4 at 0.7900 0.3558 0.2653; neighbours 1 Sb at 1.87 Å
F ×4 at 0.7343 0.8661 0.1058; neighbours 1 Sb at 1.87 Å
F ×4 at 0.8631 0.7751 0.2440; neighbours 1 Sb at 1.86 Å
F ×4 at 0.9701 0.8824 0.0754; neighbours 1 Sb at 1.86 Å
F ×4 at 0.7657 0.8131 0.5086; neighbours 1 As at 1.68 Å
F ×4 at 0.8551 0.6849 0.6778; neighbours 1 As at 1.68 Å
F ×4 at 0.9273 0.8111 0.4931; neighbours 1 As at 1.67 Å
Volume 343.7 Å³ per formula unit, formation energy -38.93 eV per formula unit

### BaScO3
Space group Pm-3m (No. 221), 5 atoms in the conventional cell
Cell: a = 4.174 Å
Ba ×1 at 0.5000 0.5000 0.5000; neighbours 12 O at 2.95 Å
Sc ×1 at 0.0000 0.0000 0.0000; neighbours 6 O at 2.09 Å
O ×3 at 0.0000 0.0000 0.5000; neighbours 2 Sc at 2.09 Å, 4 Ba at 2.95 Å
Volume 72.7 Å³ per formula unit, formation energy -15.40 eV per formula unit
Same arrangement of atoms: CsCdBr3, InSbO3, CuAcO3, CsPrO3

### Ho2S3
Space group Pnma (No. 62), 20 atoms in the conventional cell
Cell: a = 10.530 Å, b = 3.832 Å, c = 10.373 Å
Ho ×4 at 0.8081 0.7500 0.4959; neighbours 8 S at 2.79–3.30 Å
Ho ×4 at 0.4901 0.7500 0.6871; neighbours 7 S at 2.72–2.77 Å
S ×4 at 0.7270 0.7500 0.8034; neighbours 5 Ho at 2.77–3.30 Å
S ×4 at 0.3809 0.7500 0.4450; neighbours 5 Ho at 2.72–2.83 Å
S ×4 at 0.0464 0.7500 0.3734; neighbours 5 Ho at 2.75–2.81 Å
Volume 104.6 Å³ per formula unit, formation energy -11.97 eV per formula unit

### Li3NiCr3O8
Space group R-3m (No. 166), 45 atoms in the conventional cell
Cell: a = 5.735 Å, c = 14.257 Å
Li ×9 at 0.6667 0.8333 0.8333; neighbours 6 O at 2.10 Å
Cr ×9 at 0.0000 0.5000 0.0000; neighbours 6 O at 1.98 Å
Ni ×3 at 0.0000 0.0000 0.0000; neighbours 6 O at 1.88 Å
O ×6 at 0.3333 0.6667 0.9244; neighbours 3 Cr at 1.98 Å, 3 Li at 2.10 Å
O ×18 at 0.3183 0.1591 0.9281; neighbours 1 Ni at 1.88 Å, 2 Cr at 1.98 Å, 2 Li at 2.11 Å
Volume 135.4 Å³ per formula unit, formation energy -31.77 eV per formula unit
Same arrangement of atoms: Li3Cr3FeO8, Li3TiV3O8, Li3FeV3O8, Li3Co3CuO8

### Li3Mn4B4O12
Space group P-1 (No. 2), 46 atoms in the conventional cell
Cell: a = 7.680 Å, b = 7.842 Å, c = 8.040 Å, α = 81.18 °, β = 80.38 °, γ = 83.58 °
Li ×2 at 0.3164 0.1429 0.2149; neighbours 4 O at 1.85–2.00 Å
Li ×2 at 0.7084 0.3672 0.2673; neighbours 4 O at 1.89–1.96 Å
Li ×2 at 0.1854 0.8424 0.2673; neighbours 4 O at 1.93–2.00 Å
Mn ×2 at 0.1822 0.0024 0.5704; neighbours 5 O at 2.05–2.25 Å
Mn ×2 at 0.6762 0.9794 0.0955; neighbours 5 O at 2.06–2.25 Å
Mn ×2 at 0.1702 0.4869 0.0853; neighbours 5 O at 1.93–2.05 Å
Mn ×2 at 0.3168 0.4816 0.4379; neighbours 5 O at 2.03–2.27 Å
B ×2 at 0.0055 0.3270 0.4060; neighbours 3 O at 1.34–1.42 Å
B ×2 at 0.5025 0.1777 0.5912; neighbours 3 O at 1.37–1.38 Å
B ×2 at 0.5162 0.3395 0.9193; neighbours 3 O at 1.36–1.43 Å
B ×2 at 0.0071 0.8264 0.8939; neighbours 3 O at 1.36–1.41 Å
O ×2 at 0.1309 0.0503 0.1150; neighbours 1 B at 1.36 Å, 2 Li at 1.93–2.00 Å, 1 Mn at 2.08 Å
O ×2 at 0.1758 0.3342 0.3048; neighbours 1 B at 1.42 Å, 1 Li at 1.91 Å, 2 Mn at 1.98–2.17 Å
O ×2 at 0.4900 0.1807 0.0137; neighbours 1 B at 1.37 Å, 1 Li at 1.92 Å, 2 Mn at 2.11–2.25 Å
O ×2 at 0.0188 0.3394 0.0147; neighbours 1 B at 1.41 Å, 2 Mn at 1.93–2.05 Å
O ×2 at 0.3305 0.1624 0.6656; neighbours 1 B at 1.37 Å, 2 Mn at 2.06–2.09 Å
O ×2 at 0.6335 0.0542 0.6370; neighbours 1 B at 1.37 Å, 2 Li at 1.85–2.00 Å, 1 Mn at 2.07 Å
O ×2 at 0.1173 0.5411 0.6249; neighbours 1 B at 1.34 Å, 1 Li at 1.96 Å, 1 Mn at 2.03 Å
O ×2 at 0.5436 0.3223 0.4747; neighbours 1 B at 1.38 Å, 1 Li at 1.93 Å, 2 Mn at 2.06–2.23 Å
O ×2 at 0.0254 0.8191 0.4797; neighbours 1 B at 1.37 Å, 1 Li at 1.93 Å, 2 Mn at 2.05–2.25 Å
O ×2 at 0.8255 0.1507 0.1913; neighbours 1 B at 1.37 Å, 1 Li at 1.96 Å, 2 Mn at 2.10–2.16 Å
O ×2 at 0.3108 0.6329 0.1742; neighbours 1 B at 1.43 Å, 2 Mn at 1.94–2.27 Å, 1 Li at 1.99 Å
O ×2 at 0.3792 0.4636 0.8997; neighbours 1 B at 1.36 Å, 1 Li at 1.89 Å, 1 Mn at 2.01 Å
Volume 235.0 Å³ per formula unit, formation energy -55.70 eV per formula unit